## Relaxed crystal structures (calculated, machine-learned potential, ±5 kJ/mol per atom)

### ScFe3
Space group P6_3/mmc (No. 194), 8 atoms in the conventional cell
Cell: a = 5.543 Å, c = 4.323 Å
Sc ×2; neighbours 12 Fe at 2.78–2.80 Å, 6 Sc at 3.86 Å
Fe ×6; neighbours 8 Fe at 2.46–3.08 Å, 4 Sc at 2.78–2.80 Å
Volume 57.5 Å³ per formula unit, formation energy 25 kJ/mol

### Na2AuIrF6
Space group Fm-3m (No. 225), 40 atoms in the conventional cell
Cell: a = 8.718 Å
Na ×8
Ir ×4; neighbours 6 F at 2.00 Å
Au ×4; neighbours 6 F at 2.36 Å
F ×24; neighbours 1 Ir at 2.00 Å, 1 Au at 2.36 Å
Volume 165.6 Å³ per formula unit, formation energy -1542 kJ/mol

### Cs2Mn3S4
Space group C222 (No. 21), 18 atoms in the conventional cell
Cell: a = 5.839 Å, b = 13.889 Å, c = 5.835 Å
Cs ×4; neighbours 8 S at 3.58–3.66 Å
Mn ×2; neighbours 4 S at 2.40 Å
Mn ×2; neighbours 4 S at 2.46 Å
Mn ×2; neighbours 4 S at 2.46 Å
S ×8; neighbours 3 Mn at 2.40–2.46 Å, 4 Cs at 3.58–3.66 Å
Volume 236.6 Å³ per formula unit, formation energy -1132 kJ/mol

### Ca2FeH6
Space group Fm-3m (No. 225), 36 atoms in the conventional cell
Cell: a = 6.970 Å
Ca ×8; neighbours 12 H at 2.47 Å
Fe ×4; neighbours 6 H at 1.60 Å
H ×24; neighbours 1 Fe at 1.60 Å, 4 Ca at 2.47 Å
Volume 84.6 Å³ per formula unit, formation energy -486 kJ/mol

### Ba2YbPaO6
Space group Fm-3m (No. 225), 40 atoms in the conventional cell
Cell: a = 8.700 Å
Ba ×8; neighbours 12 O at 3.08 Å
Yb ×4; neighbours 6 O at 2.19 Å
Pa ×4; neighbours 6 O at 2.16 Å
O ×24; neighbours 1 Pa at 2.16 Å, 1 Yb at 2.19 Å, 4 Ba at 3.08 Å
Volume 164.6 Å³ per formula unit, formation energy -3521 kJ/mol

### LiBe2Au
Space group Fm-3m (No. 225), 16 atoms in the conventional cell
Cell: a = 5.620 Å
Li ×4; neighbours 8 Be at 2.43 Å, 6 Au at 2.81 Å
Be ×8; neighbours 4 Au at 2.43 Å, 4 Li at 2.43 Å
Au ×4; neighbours 8 Be at 2.43 Å, 6 Li at 2.81 Å
Volume 44.4 Å³ per formula unit, formation energy -78 kJ/mol